Relaxed crystal structure (calculated, ±1.2 kcal/mol per atom)

### Mg5Sb
Space group R32 (No. 155), 18 atoms in the conventional cell
Cell: a = 5.457 Å, c = 15.874 Å
Mg ×9 at 0.6640 0.0000 0.0000
Mg ×6 at 0.0000 0.0000 0.8300
Sb ×3 at 0.6667 0.3333 0.8333
Volume 136.5 Å³ per formula unit, formation energy -10 kcal/mol